## Relaxed crystal structures (computed, ±1.2 kcal/mol per atom)

### SmCd
Space group Pm-3m (No. 221), 2 atoms in the conventional cell
Cell: a = 3.767 Å
Sm ×1 at 0.5000 0.5000 0.5000
Cd ×1 at 0.0000 0.0000 0.0000
Volume 53.4 Å³ per formula unit, formation energy -17 kcal/mol

---

### TlAuC2N2
Space group Pbcn (No. 60), 96 atoms in the conventional cell
Cell: a = 6.926 Å, b = 30.953 Å, c = 8.975 Å
Tl ×8 at 0.2777 0.2201 0.4147
Tl ×8 at 0.2735 0.9713 0.5845
Au ×4 at 0.5000 0.1300 0.7500
Au ×8 at 0.9988 0.8760 0.5828
Au ×4 at 0.5000 0.6213 0.7500
C ×8 at 0.2112 0.1670 0.0873
C ×8 at 0.7139 0.4189 0.5861
C ×4 at 0.5000 0.9338 0.2500
C ×4 at 0.5000 0.3147 0.2500
C ×4 at 0.0000 0.3061 0.2500
C ×4 at 0.0000 0.9427 0.2500
N ×8 at 0.8340 0.5548 0.0929
N ×4 at 0.0000 0.2684 0.2500
N ×8 at 0.1684 0.3068 0.5958
N ×4 at 0.5000 0.2770 0.2500
N ×4 at 0.5000 0.5196 0.7500
N ×4 at 0.5000 0.9714 0.2500
Volume 120.3 Å³ per formula unit, formation energy 48 kcal/mol

---

### Ca2RuN3
Space group P2_1/c (No. 14), 24 atoms in the conventional cell
Cell: a = 6.004 Å, b = 12.731 Å, c = 5.098 Å, β = 114.39 °
Ca ×4 at 0.6059 0.6375 0.5580
Ca ×4 at 0.2287 0.5572 0.8758
Ru ×4 at 0.9717 0.8395 0.7786
N ×4 at 0.1993 0.9483 0.8470
N ×4 at 0.6378 0.8698 0.5699
N ×4 at 0.0106 0.7959 0.1514
Volume 88.7 Å³ per formula unit, formation energy -57 kcal/mol

---

### Ta2N3
Space group Pnma (No. 62), 20 atoms in the conventional cell
Cell: a = 8.179 Å, b = 2.979 Å, c = 8.093 Å
Ta ×4 at 0.5206 0.2500 0.6871
Ta ×4 at 0.6946 0.2500 0.0044
N ×4 at 0.9538 0.2500 0.3753
N ×4 at 0.6207 0.2500 0.4504
N ×4 at 0.7791 0.2500 0.7011
Volume 49.3 Å³ per formula unit, formation energy -128 kcal/mol

---

### Ni4ZrO
Space group Cm (No. 8), 12 atoms in the conventional cell
Cell: a = 8.979 Å, b = 3.936 Å, c = 5.527 Å, β = 126.01 °
Zr ×2 at 0.0236 0.0000 0.1498
Ni ×2 at 0.3385 0.0000 0.6338
Ni ×2 at 0.6453 0.0000 0.6801
Ni ×2 at 0.3193 0.0000 0.1898
Ni ×2 at 0.4574 0.5000 0.5547
O ×2 at 0.9635 0.5000 0.0418
Volume 79.0 Å³ per formula unit, formation energy -70 kcal/mol

---

### RbMg6GaO8
Space group Amm2 (No. 38), 32 atoms in the conventional cell
Cell: a = 7.053 Å, b = 7.116 Å, c = 7.893 Å
Rb ×2 at 0.0000 0.0000 0.0304
Mg ×2 at 0.0000 0.0000 0.5918
Mg ×2 at 0.5000 0.0000 0.6158
Mg ×8 at 0.2562 0.2295 0.3155
Ga ×2 at 0.5000 0.0000 0.0302
O ×4 at 0.3148 0.0000 0.8675
O ×4 at 0.2568 0.0000 0.4610
O ×4 at 0.0000 0.7748 0.7354
O ×4 at 0.5000 0.7092 0.6695
Volume 198.1 Å³ per formula unit, formation energy -964 kcal/mol


## Relaxed crystal structures (±0.05 eV/atom)

LiCo3O6
Space group Cc (No. 9), 40 atoms in the conventional cell
Cell: a = 8.338 Å, b = 4.811 Å, c = 10.087 Å, β = 106.64 °
Li ×4; neighbours 6 O at 2.05–2.18 Å
Co ×4; neighbours 6 O at 1.86–1.88 Å
Co ×4; neighbours 6 O at 1.87–1.89 Å
Co ×4; neighbours 6 O at 1.87–1.89 Å
O ×4; neighbours 3 Co at 1.87 Å, 1 Li at 2.05 Å
O ×4; neighbours 3 Co at 1.87 Å, 1 Li at 2.17 Å
O ×4; neighbours 3 Co at 1.86–1.89 Å, 1 Li at 2.16 Å
O ×4; neighbours 3 Co at 1.86–1.89 Å, 1 Li at 2.14 Å
O ×4; neighbours 3 Co at 1.87 Å, 1 Li at 2.14 Å
O ×4; neighbours 3 Co at 1.87 Å, 1 Li at 2.18 Å
Volume 96.9 Å³ per formula unit, formation energy -1.276 eV/atom

---

Y2RuPt
Space group Amm2 (No. 38), 8 atoms in the conventional cell
Cell: a = 4.376 Å, b = 3.657 Å, c = 10.555 Å
Y ×2; neighbours 3 Pt at 2.91–2.99 Å, 4 Ru at 2.92 Å, 10 Y at 3.63–4.38 Å
Y ×2; neighbours 3 Ru at 2.88–3.02 Å, 4 Pt at 2.93 Å, 10 Y at 3.63–4.38 Å
Ru ×2; neighbours 2 Pt at 2.79 Å, 7 Y at 2.88–3.02 Å
Pt ×2; neighbours 2 Ru at 2.79 Å, 7 Y at 2.91–2.99 Å
Volume 84.5 Å³ per formula unit, formation energy -0.654 eV/atom

---

Li2Cr2O7
Space group P-1 (No. 2), 22 atoms in the conventional cell
Cell: a = 5.788 Å, b = 7.714 Å, c = 7.891 Å, α = 75.89 °, β = 69.72 °, γ = 70.35 °
Li ×2; neighbours 4 O at 1.91–1.96 Å
Li ×2; neighbours 4 O at 1.93–1.97 Å
Cr ×2; neighbours 4 O at 1.61–1.78 Å
Cr ×2; neighbours 4 O at 1.61–1.80 Å
O ×2; neighbours 1 Cr at 1.61 Å, 1 Li at 1.96 Å
O ×2; neighbours 1 Cr at 1.61 Å, 1 Li at 1.94 Å
O ×2; neighbours 2 Cr at 1.78–1.80 Å, 1 Li at 1.97 Å
O ×2; neighbours 1 Cr at 1.64 Å, 2 Li at 1.96 Å
O ×2; neighbours 1 Cr at 1.62 Å, 1 Li at 1.93 Å
O ×2; neighbours 1 Cr at 1.61 Å, 1 Li at 1.91 Å
O ×2; neighbours 1 Cr at 1.61 Å, 1 Li at 1.92 Å
Volume 154.0 Å³ per formula unit, formation energy -1.874 eV/atom

---

K3FeO4
Space group P2_1/c (No. 14), 32 atoms in the conventional cell
Cell: a = 7.754 Å, b = 7.572 Å, c = 11.836 Å, β = 129.70 °
K ×4; neighbours 8 O at 2.64–3.37 Å
K ×4; neighbours 8 O at 2.63–3.47 Å
K ×4; neighbours 8 O at 2.70–3.49 Å
Fe ×4; neighbours 4 O at 1.71 Å
O ×4; neighbours 1 Fe at 1.71 Å, 5 K at 2.63–2.78 Å
O ×4; neighbours 1 Fe at 1.72 Å, 6 K at 2.68–3.24 Å
O ×4; neighbours 1 Fe at 1.73 Å, 6 K at 2.72–3.37 Å
O ×4; neighbours 1 Fe at 1.72 Å, 7 K at 2.64–3.49 Å
Volume 133.7 Å³ per formula unit, formation energy -1.569 eV/atom

---

Ta4Co4Si7
Space group I4/mmm (No. 139), 60 atoms in the conventional cell
Cell: a = 12.478 Å, c = 4.948 Å
Ta ×8; neighbours 7 Si at 2.64–2.81 Å, 4 Co at 2.99 Å, 6 Ta at 3.07–3.33 Å
Ta ×8; neighbours 7 Si at 2.61–2.81 Å, 4 Co at 3.00 Å, 6 Ta at 3.07–3.36 Å
Co ×16; neighbours 6 Si at 2.29–2.34 Å, 2 Co at 2.47 Å, 4 Ta at 2.99 Å
Si ×8; neighbours 4 Co at 2.34 Å, 1 Si at 2.35 Å, 1 Ta at 2.69 Å
Si ×4; neighbours 2 Si at 2.47–2.48 Å, 8 Ta at 2.66–2.68 Å
Si ×8; neighbours 4 Co at 2.29 Å, 5 Ta at 2.61–2.81 Å
Si ×8; neighbours 4 Co at 2.33 Å, 4 Ta at 2.64–2.81 Å
Volume 192.6 Å³ per formula unit, formation energy -0.622 eV/atom
Same arrangement of atoms: Nb4Co4Si7, Hf4Co4Ge7, Nb4Ni4Si7, Zr4Co4Ge7

---

Li3NiMn2O6
Space group P1 (No. 1), 12 atoms in the conventional cell
Cell: a = 2.904 Å, b = 5.895 Å, c = 6.405 Å, α = 102.97 °, β = 102.85 °, γ = 92.14 °
Li ×1; neighbours 6 O at 2.01–2.18 Å
Li ×1; neighbours 6 O at 2.05–2.18 Å
Li ×1; neighbours 6 O at 2.03–2.39 Å
Mn ×1; neighbours 6 O at 1.89–2.19 Å
Mn ×1; neighbours 6 O at 1.85–1.97 Å
Ni ×1; neighbours 6 O at 2.03–2.07 Å
O ×1; neighbours 2 Mn at 1.89–2.14 Å, 3 Li at 2.03–2.14 Å, 1 Ni at 2.05 Å
O ×1; neighbours 2 Mn at 1.93 Å, 3 Li at 2.06–2.19 Å, 1 Ni at 2.07 Å
O ×1; neighbours 3 Mn at 1.93–2.02 Å, 3 Li at 2.11–2.39 Å
O ×1; neighbours 3 Mn at 1.92–2.19 Å, 3 Li at 2.08–2.18 Å
O ×1; neighbours 1 Mn at 1.85 Å, 3 Li at 2.04–2.14 Å, 2 Ni at 2.05–2.07 Å
O ×1; neighbours 1 Mn at 1.90 Å, 3 Li at 2.01–2.18 Å, 2 Ni at 2.03–2.06 Å
Volume 103.8 Å³ per formula unit, formation energy -2.013 eV/atom